## Crystal structures of BaEuYSnO6 (calculated, ±7 meV/atom)

A) R3, 146.0 Å³ per formula unit, energy above the lowest 16 meV/atom; a = 5.812 Å, c = 14.972 Å
   Ba: 12 O at 2.62–3.24 Å
   Eu: 6 O at 2.34–2.40 Å
   Y: 6 O at 2.21–2.27 Å
   Sn: 6 O at 2.05–2.10 Å
   O: 1 Sn at 2.05–2.10 Å, 1 Y at 2.21–2.27 Å, 1 Eu at 2.34–2.40 Å, 2 Ba at 2.62–3.24 Å

B) P4_2, 142.3 Å³ per formula unit, energy above the lowest 0 meV/atom; a = 8.301 Å, c = 8.262 Å
   Ba: 10 O at 2.59–3.02 Å
   Eu: 8 O at 2.28–2.93 Å
   Y: 6 O at 2.19–2.30 Å
   Sn: 6 O at 2.03–2.14 Å
   O: 1 Sn at 2.03–2.14 Å, 1 Y at 2.19–2.30 Å, 1 to 2 Eu at 2.28–2.93 Å, 1 to 2 Ba at 2.59–3.02 Å


## Crystal structures of BaEuZr2O6 (±6 kJ/mol)

1) P4/mmm, 143.3 Å³ per formula unit, relative energy 14.3 kJ/mol
   Ba: 12 O at 2.94–2.97 Å
   Eu: 12 O at 2.90–2.94 Å
   Zr: 6 O at 2.05–2.10 Å
   O: 2 Zr at 2.05–2.10 Å, 0 to 4 Eu at 2.90–2.94 Å, 0 to 4 Ba at 2.94–2.97 Å
2) Pmm2, 141.6 Å³ per formula unit, relative energy 0.0 kJ/mol
   Ba: 12 O at 2.71–3.35 Å
   Eu: 10 to 12 O at 2.54–3.18 Å
   Zr: 6 O at 2.08–2.11 Å
   O: 2 Zr at 2.08–2.11 Å, 1 to 3 Eu at 2.54–3.18 Å, 1 to 3 Ba at 2.71–3.35 Å
3) P4_2/mmc, 143.3 Å³ per formula unit, relative energy 15.2 kJ/mol
   Ba: 12 O at 2.93–2.97 Å
   Eu: 12 O at 2.90–2.95 Å
   Zr: 6 O at 2.06–2.09 Å
   O: 2 Zr at 2.06–2.09 Å, 1 to 3 Eu at 2.90–2.95 Å, 1 to 3 Ba at 2.93–2.97 Å